Relaxed crystal structures (calculated, machine-learned potential, ±1.2 kcal/mol per atom)

Nd3Lu
Space group Pm-3m (No. 221), 4 atoms in the conventional cell
Cell: a = 5.043 Å
Nd ×3 at 0.5000 0.0000 0.0000; neighbours 4 Lu at 3.57 Å, 8 Nd at 3.57 Å
Lu ×1 at 0.5000 0.5000 0.5000; neighbours 12 Nd at 3.57 Å
Volume 128.2 Å³ per formula unit, formation energy 3 kcal/mol

Bi10Mo3O24
Space group C2 (No. 5), 74 atoms in the conventional cell
Cell: a = 23.594 Å, b = 5.606 Å, c = 8.662 Å, β = 95.99 °
Bi ×4 at 0.0371 0.4845 0.3247; neighbours 6 O at 2.15–2.76 Å
Bi ×4 at 0.3076 0.9088 0.4537; neighbours 6 O at 2.13–2.87 Å
Bi ×4 at 0.2590 0.4667 0.1865; neighbours 5 O at 2.06–2.68 Å
Bi ×4 at 0.4238 0.4855 0.4063; neighbours 7 O at 2.22–2.86 Å
Bi ×4 at 0.3523 0.4654 0.7537; neighbours 7 O at 2.14–2.85 Å
Mo ×4 at 0.1267 0.4437 0.9250; neighbours 5 O at 1.78–2.42 Å
Mo ×2 at 0.5000 0.5100 0.0000; neighbours 4 O at 1.76 Å
O ×4 at 0.1771 0.0599 0.6431; neighbours 3 Bi at 2.06–2.41 Å
O ×4 at 0.3290 0.6969 0.0126; neighbours 1 Mo at 1.78 Å, 2 Bi at 2.68–2.70 Å
O ×4 at 0.4394 0.6940 0.9540; neighbours 2 Mo at 1.77–2.42 Å, 1 Bi at 2.85 Å
O ×2 at 0.5000 0.1850 0.5000; neighbours 4 Bi at 2.15–2.53 Å
O ×4 at 0.2206 0.2403 0.3477; neighbours 4 Bi at 2.13–2.85 Å
O ×2 at 0.5000 0.6954 0.5000; neighbours 4 Bi at 2.23–2.44 Å
O ×4 at 0.4915 0.3402 0.1671; neighbours 1 Mo at 1.76 Å, 2 Bi at 2.59–2.86 Å
O ×4 at 0.3904 0.1249 0.9162; neighbours 1 Mo at 1.79 Å, 1 Bi at 2.48 Å
O ×4 at 0.1768 0.6254 0.8392; neighbours 1 Mo at 1.78 Å, 2 Bi at 2.46–2.87 Å
O ×4 at 0.0763 0.3838 0.7624; neighbours 1 Mo at 1.78 Å, 2 Bi at 2.67–2.76 Å
O ×4 at 0.1026 0.7550 0.4061; neighbours 3 Bi at 2.18–2.23 Å
O ×4 at 0.3921 0.7465 0.5694; neighbours 4 Bi at 2.22–2.49 Å
O ×4 at 0.2779 0.2557 0.6876; neighbours 3 Bi at 2.14–2.41 Å
Volume 569.7 Å³ per formula unit, formation energy -1286 kcal/mol

VO3
Space group P1 (No. 1), 64 atoms in the conventional cell
Cell: a = 7.223 Å, b = 10.426 Å, c = 10.631 Å, α = 87.44 °, β = 74.94 °, γ = 88.97 °
V: neighbours 5 to 7 O at 1.58–2.68 Å
O: neighbours 0 to 1 O at 1.42–1.49 Å, 1 to 3 V at 1.58–2.68 Å
Volume 48.3 Å³ per formula unit, formation energy -144 kcal/mol

* * *

Relaxed crystal structure (±5 kJ/mol per atom)

### Mg3In
Space group R-3m (No. 166), 48 atoms in the conventional cell
Cell: a = 6.297 Å, c = 30.910 Å
Mg ×18 at 0.0010 0.5005 0.3749; neighbours 4 In at 3.12–3.15 Å, 8 Mg at 3.14–3.16 Å
Mg ×18 at 0.6673 0.8336 0.1250; neighbours 8 Mg at 3.14 Å, 4 In at 3.15–3.18 Å
In ×6 at 0.0000 0.0000 0.3743; neighbours 12 Mg at 3.13–3.17 Å
In ×6 at 0.6667 0.3333 0.1237; neighbours 12 Mg at 3.12–3.18 Å
Volume 88.4 Å³ per formula unit, formation energy -37 kJ/mol